## Reactions of HgS with sulfides of group 13 (calculated, machine-learned potential, ±4 kcal/mol)

| element | reaction | energy per formula unit of product (kcal/mol) | change in volume (%) |
| --- | --- | --- | --- |
| Al | Al2S3 + HgS = HgAl2S4 | -4 | 11.3 |
| Ga | Ga2S3 + HgS = HgGa2S4 | -6 | 1.3 |
| In | In2S3 + HgS = HgIn2S4 | -5 | -2.8 |